Relaxed crystal structures (computed, ±5 kJ/mol per atom)

Hf3Mn2Ga6
Space group Pmmn (No. 59), 22 atoms in the conventional cell, origin choice 2
Cell: a = 5.364 Å, b = 8.691 Å, c = 7.664 Å
Hf ×4 at 0.7500 0.4696 0.1492; neighbours 9 Ga at 2.78–2.95 Å, 2 Mn at 3.02 Å, 6 Hf at 3.44–4.08 Å
Hf ×2 at 0.7500 0.7500 0.7224; neighbours 7 Ga at 2.72–2.93 Å, 4 Mn at 3.07 Å, 6 Hf at 3.44–4.08 Å
Mn ×4 at 0.5000 0.0000 0.5000; neighbours 6 Ga at 2.50–2.75 Å, 2 Mn at 2.68 Å, 4 Hf at 3.02–3.07 Å
Ga ×2 at 0.7500 0.2500 0.4318; neighbours 4 Mn at 2.61 Å, 4 Hf at 2.89–2.93 Å, 2 Ga at 3.04 Å
Ga ×2 at 0.7500 0.7500 0.3669; neighbours 3 Hf at 2.72–2.95 Å, 4 Mn at 2.75 Å, 2 Ga at 2.80 Å
Ga ×4 at 0.5101 0.7500 0.0421; neighbours 5 Ga at 2.57–2.80 Å, 5 Hf at 2.77–2.88 Å
Ga ×4 at 0.7500 0.0622 0.7667; neighbours 2 Mn at 2.50 Å, 3 Ga at 2.60–3.04 Å, 4 Hf at 2.73–2.94 Å
Volume 178.6 Å³ per formula unit, formation energy -525 kJ/mol

---

Ce2ThO6
Space group Immm (No. 71), 18 atoms in the conventional cell
Cell: a = 3.858 Å, b = 5.449 Å, c = 11.551 Å
Ce ×4 at 0.0000 0.5000 0.6679; neighbours 8 O at 2.33–2.35 Å
Th ×2 at 0.5000 0.0000 0.5000; neighbours 8 O at 2.38 Å
O ×4 at 0.5000 0.2446 0.0000; neighbours 2 Ce at 2.35 Å, 2 Th at 2.38 Å
O ×8 at 0.5000 0.2527 0.6691; neighbours 3 Ce at 2.33–2.35 Å, 1 Th at 2.39 Å
Volume 121.4 Å³ per formula unit, formation energy -3430 kJ/mol

---

LuCuZnAs2
Space group P3m1 (No. 156), 5 atoms in the conventional cell
Cell: a = 4.050 Å, c = 6.607 Å
Lu ×1 at 0.3333 0.6667 0.9836; neighbours 6 As at 2.78–2.90 Å, 3 Cu at 3.27 Å, 3 Zn at 3.52 Å, 6 Lu at 4.05 Å
Zn ×1 at 0.0000 0.0000 0.3808; neighbours 4 As at 2.48–2.51 Å, 3 Cu at 2.89 Å, 3 Lu at 3.52 Å
Cu ×1 at 0.6667 0.3333 0.6367; neighbours 4 As at 2.47–2.60 Å, 3 Zn at 2.89 Å, 3 Lu at 3.27 Å
As ×1 at 0.6667 0.3333 0.2435; neighbours 3 Zn at 2.51 Å, 1 Cu at 2.60 Å, 3 Lu at 2.90 Å
As ×1 at 0.0000 0.0000 0.7554; neighbours 3 Cu at 2.47 Å, 1 Zn at 2.48 Å, 3 Lu at 2.78 Å
Volume 93.9 Å³ per formula unit, formation energy -378 kJ/mol
Same arrangement of atoms: SmCuZnAs2, YbCuZnP2

---

Al2Ti4CN
Space group P-3m1 (No. 164), 8 atoms in the conventional cell
Cell: a = 3.019 Å, c = 13.582 Å
Ti ×2 at 0.6667 0.3333 0.9155; neighbours 3 N at 2.09 Å, 3 Al at 2.83 Å, 3 Ti at 2.88 Å
Ti ×2 at 0.3333 0.6667 0.4146; neighbours 3 C at 2.09 Å, 3 Al at 2.85 Å, 9 Ti at 2.90–3.02 Å
Al ×2 at 0.6667 0.3333 0.2483; neighbours 6 Ti at 2.83–2.85 Å, 6 Al at 3.02 Å
C ×1 at 0.0000 0.0000 0.5000; neighbours 6 Ti at 2.09 Å
N ×1 at 0.0000 0.0000 0.0000; neighbours 6 Ti at 2.09 Å
Volume 107.2 Å³ per formula unit, formation energy -752 kJ/mol

---

Eu3Pd
Space group R-3m (No. 166), 12 atoms in the conventional cell
Cell: a = 4.190 Å, c = 30.768 Å
Eu ×6 at 0.0000 0.0000 0.2781; neighbours 3 Pd at 2.96 Å, 12 Eu at 4.17–4.20 Å
Eu ×3 at 0.3333 0.6667 0.1667; neighbours 12 Eu at 4.19 Å
Pd ×3 at 0.0000 0.0000 0.0000; neighbours 6 Eu at 2.96 Å
Volume 155.9 Å³ per formula unit, formation energy -116 kJ/mol

---

Cs4Re6C4N4S9
Space group P-1 (No. 2), 54 atoms in the conventional cell
Cell: a = 9.861 Å, b = 9.978 Å, c = 15.052 Å, α = 102.72 °, β = 107.59 °, γ = 101.66 °
Cs ×2 at 0.2769 0.3317 0.7579; neighbours 3 N at 3.09–3.92 Å, 6 S at 3.42–4.26 Å
Cs ×2 at 0.9016 0.2118 0.4005; neighbours 4 N at 3.10–3.87 Å, 6 S at 3.57–3.90 Å
Cs ×2 at 0.2622 0.8956 0.3055; neighbours 4 N at 3.01–3.47 Å, 6 S at 3.49–4.36 Å
Cs ×2 at 0.9022 0.6813 0.9083; neighbours 2 N at 3.08–3.45 Å, 7 S at 3.45–4.26 Å
Re ×2 at 0.6134 0.6713 0.5011; neighbours 1 C at 2.11 Å, 4 S at 2.39–2.42 Å, 4 Re at 2.60–2.62 Å
Re ×2 at 0.4904 0.4164 0.3741; neighbours 5 S at 2.41 Å, 4 Re at 2.60–2.62 Å
Re ×2 at 0.5099 0.8561 0.9021; neighbours 5 S at 2.40–2.42 Å, 4 Re at 2.61 Å
Re ×2 at 0.6706 0.9875 0.0858; neighbours 1 C at 2.10 Å, 4 S at 2.41 Å, 4 Re at 2.59–2.61 Å
Re ×2 at 0.6695 0.4499 0.5515; neighbours 1 C at 2.11 Å, 4 S at 2.39–2.41 Å, 4 Re at 2.60–2.62 Å
Re ×2 at 0.3885 0.8637 0.0347; neighbours 1 C at 2.11 Å, 4 S at 2.40–2.41 Å, 4 Re at 2.59–2.62 Å
C ×2 at 0.1361 0.0307 0.8157; neighbours 1 N at 1.17 Å, 1 Re at 2.10 Å
C ×2 at 0.2603 0.1362 0.5063; neighbours 1 N at 1.17 Å, 1 Re at 2.11 Å
C ×2 at 0.2542 0.7127 0.0748; neighbours 1 N at 1.17 Å, 1 Re at 2.11 Å
C ×2 at 0.8628 0.3925 0.6147; neighbours 1 N at 1.17 Å, 1 Re at 2.11 Å
S ×2 at 0.4685 0.3488 0.2054; neighbours 2 Re at 2.40 Å, 2 Cs at 3.45 Å
S ×2 at 0.4369 0.2687 0.9778; neighbours 3 Re at 2.40 Å, 2 Cs at 3.46–4.26 Å
S ×2 at 0.4557 0.7815 0.5692; neighbours 3 Re at 2.41 Å, 3 Cs at 3.49–4.36 Å
S ×2 at 0.2288 0.3099 0.3371; neighbours 3 Re at 2.40–2.42 Å, 3 Cs at 3.55–4.15 Å
S ×2 at 0.4395 0.6302 0.3404; neighbours 3 Re at 2.39–2.41 Å, 3 Cs at 3.50–4.25 Å
S ×2 at 0.4536 0.0057 0.7982; neighbours 3 Re at 2.41 Å, 3 Cs at 3.67–4.06 Å
S ×2 at 0.7714 0.9850 0.9586; neighbours 3 Re at 2.40–2.42 Å, 3 Cs at 3.55–4.33 Å
S ×2 at 0.7529 0.2461 0.1378; neighbours 3 Re at 2.41 Å, 3 Cs at 3.64–4.26 Å
S ×2 at 0.2452 0.4666 0.5649; neighbours 3 Re at 2.39–2.42 Å, 3 Cs at 3.42–3.78 Å
N ×2 at 0.8269 0.3636 0.9027; neighbours 1 C at 1.17 Å, 3 Cs at 3.08–3.45 Å
N ×2 at 0.0342 0.6436 0.3485; neighbours 1 C at 1.17 Å, 3 Cs at 3.09–3.54 Å
N ×2 at 0.9664 0.9554 0.2414; neighbours 1 C at 1.17 Å, 3 Cs at 3.01–3.40 Å
N ×2 at 0.8061 0.9679 0.4849; neighbours 1 C at 1.17 Å, 4 Cs at 3.10–3.92 Å
Volume 659.1 Å³ per formula unit, formation energy -1604 kJ/mol


Relaxed crystal structures (±0.03 eV/atom)

### V2O5
Space group P1 (No. 1), 105 atoms in the conventional cell
Cell: a = 10.657 Å, b = 12.143 Å, c = 12.177 Å, α = 85.60 °, β = 83.74 °, γ = 88.22 °
V: neighbours 4 to 6 O at 1.56–2.66 Å, 0 to 2 V at 2.79–2.87 Å
O: neighbours 1 to 4 V at 1.56–2.66 Å, 0 to 1 O at 1.40 Å
Volume 104.1 Å³ per formula unit, formation energy −2.183 eV/atom

### K2PbSb9Se15
Space group P-1 (No. 2), 54 atoms in the conventional cell
Cell: a = 4.103 Å, b = 17.075 Å, c = 21.634 Å, α = 96.78 °, β = 90.05 °, γ = 90.89 °
K ×2 at 0.7520 0.4834 0.3723
K ×2 at 0.7498 0.2023 0.3041
Sb ×2 at 0.7452 0.9279 0.2911
Sb ×2 at 0.7495 0.6821 0.5285
Sb ×2 at 0.7761 0.3913 0.9693
Sb ×2 at 0.7437 0.8163 0.0527
Sb ×2 at 0.7627 0.9492 0.5636
Sb ×2 at 0.7754 0.2223 0.6120
Sb ×2 at 0.7416 0.9698 0.9101
Sb ×2 at 0.7984 0.5546 0.8445
Sb ×2 at 0.7330 0.2392 0.1140
Pb ×2 at 0.7287 0.6578 0.2223
Se ×2 at 0.7277 0.8363 0.8250
Se ×2 at 0.7438 0.1542 0.4509
Se ×2 at 0.7770 0.2651 0.8857
Se ×2 at 0.7566 0.4141 0.5091
Se ×2 at 0.7806 0.4517 0.7464
Se ×2 at 0.7672 0.9617 0.1478
Se ×2 at 0.7490 0.6637 0.6410
Se ×2 at 0.7686 0.1061 0.0113
Se ×2 at 0.7306 0.9083 0.4079
Se ×2 at 0.7745 0.1917 0.7277
Se ×2 at 0.7456 0.5310 0.0893
Se ×2 at 0.7610 0.9540 0.6847
Se ×2 at 0.7389 0.3620 0.2064
Se ×2 at 0.7316 0.6889 0.9596
Se ×2 at 0.7179 0.6743 0.3573
Volume 752.4 Å³ per formula unit, formation energy −0.414 eV/atom

### PdSe2Br6
Space group P-1 (No. 2), 9 atoms in the conventional cell
Cell: a = 4.360 Å, b = 7.344 Å, c = 8.738 Å, α = 104.71 °, β = 98.05 °, γ = 93.28 °
Pd ×1 at 0.0000 0.5000 0.5000
Se ×2 at 0.6585 0.2744 0.2879
Br ×2 at 0.3077 0.6471 0.3438
Br ×2 at 0.7532 0.3112 0.0428
Br ×2 at 0.0905 0.9971 0.7111
Volume 266.7 Å³ per formula unit, formation energy −0.229 eV/atom

### Li2Fe3TiO8
Space group P6_3mc (No. 186), 28 atoms in the conventional cell
Cell: a = 5.823 Å, c = 9.405 Å
Li ×2 at 0.6667 0.3333 0.3962
Li ×2 at 0.0000 0.0000 0.4936
Ti ×2 at 0.6667 0.3333 0.9951
Fe ×6 at 0.8289 0.6577 0.7157
O ×6 at 0.8321 0.6642 0.0945
O ×6 at 0.5190 0.4810 0.8431
O ×2 at 0.6667 0.3333 0.6044
O ×2 at 0.0000 0.0000 0.8057
Volume 138.1 Å³ per formula unit, formation energy −2.078 eV/atom
Same arrangement of atoms: Li2MnCr3O8, Li2Co3MnO8, Li2MnFe3O8, Li2Cr3WO8

### Ba4Ti3PtO12
Space group P3m1 (No. 156), 60 atoms in the conventional cell
Cell: a = 5.690 Å, c = 28.023 Å
Ba ×1 at 0.0000 0.0000 0.2070
Ba ×1 at 0.0000 0.0000 0.7020
Ba ×1 at 0.6667 0.3333 0.2961
Ba ×1 at 0.6667 0.3333 0.7965
Ba ×1 at 0.6667 0.3333 0.4534
Ba ×1 at 0.6667 0.3333 0.9517
Ba ×1 at 0.0000 0.0000 0.0482
Ba ×1 at 0.0000 0.0000 0.5493
Ba ×1 at 0.3333 0.6667 0.3749
Ba ×1 at 0.3333 0.6667 0.8737
Ba ×1 at 0.3333 0.6667 0.1291
Ba ×1 at 0.3333 0.6667 0.6256
Ti ×1 at 0.6667 0.3333 0.6742
Ti ×1 at 0.6667 0.3333 0.0762
Ti ×1 at 0.6667 0.3333 0.5789
Ti ×1 at 0.0000 0.0000 0.4266
Ti ×1 at 0.0000 0.0000 0.9252
Ti ×1 at 0.3333 0.6667 0.2518
Ti ×1 at 0.3333 0.6667 0.7509
Ti ×1 at 0.3333 0.6667 0.0013
Ti ×1 at 0.3333 0.6667 0.5025
Pt ×1 at 0.0000 0.0000 0.3305
Pt ×1 at 0.0000 0.0000 0.8288
Pt ×1 at 0.6667 0.3333 0.1695
O ×3 at 0.1709 0.3419 0.2895
O ×3 at 0.1707 0.3414 0.7881
O ×3 at 0.4968 0.9935 0.2096
O ×3 at 0.4993 0.9985 0.7084
O ×3 at 0.4989 0.9978 0.0383
O ×3 at 0.4980 0.9959 0.5402
O ×3 at 0.1671 0.3342 0.4605
O ×3 at 0.1671 0.3342 0.9592
O ×3 at 0.3055 0.1527 0.3769
O ×3 at 0.3052 0.1526 0.8755
O ×3 at 0.3601 0.1801 0.1218
O ×3 at 0.3672 0.1836 0.6242
Volume 262.0 Å³ per formula unit, formation energy −3.023 eV/atom

### Na3CaSnP3O12
Space group Cc (No. 9), 80 atoms in the conventional cell
Cell: a = 15.424 Å, b = 8.966 Å, c = 8.910 Å, β = 124.18 °
Na ×4 at 0.7505 0.2789 0.4944
Na ×4 at 0.0085 0.3822 0.7441
Na ×4 at 0.3204 0.5561 0.9031
Ca ×4 at 0.8909 0.2574 0.3547
Sn ×4 at 0.1028 0.2431 0.1475
P ×4 at 0.0003 0.0447 0.7759
P ×4 at 0.1438 0.5890 0.0429
P ×4 at 0.8543 0.6272 0.4487
O ×4 at 0.8519 0.4612 0.4771
O ×4 at 0.1596 0.4148 0.0617
O ×4 at 0.0582 0.9306 0.7296
O ×4 at 0.4432 0.4719 0.8467
O ×4 at 0.2301 0.6587 0.2186
O ×4 at 0.7574 0.6749 0.2583
O ×4 at 0.1454 0.6244 0.8705
O ×4 at 0.8542 0.7244 0.5845
O ×4 at 0.0390 0.6242 0.0064
O ×4 at 0.9553 0.6703 0.4547
O ×4 at 0.9253 0.1435 0.6144
O ×4 at 0.0890 0.1473 0.9261
Volume 254.8 Å³ per formula unit, formation energy −2.585 eV/atom

### Na2Y4Hf4Si3S9O48
Space group P1 (No. 1), 210 atoms in the conventional cell
Cell: a = 8.907 Å, b = 15.487 Å, c = 23.494 Å, α = 90.20 °, β = 90.19 °, γ = 90.01 °
Na: neighbours 4 to 5 O at 2.23–2.98 Å
Y: neighbours 6 O at 2.02–2.40 Å
Hf: neighbours 6 O at 1.87–2.26 Å
Si: neighbours 4 O at 1.58–1.67 Å
S: neighbours 4 O at 1.44–1.50 Å
O: neighbours 0 to 1 Si at 1.58–1.67 Å, 0 to 1 Y at 2.02–2.40 Å, 0 to 1 Na at 2.23–2.98 Å, 0 to 1 Hf at 1.87–2.26 Å, 0 to 1 S at 1.44–1.50 Å
Volume 1080.3 Å³ per formula unit, formation energy −2.574 eV/atom

### KCoO2
Space group C2/m (No. 12), 16 atoms in the conventional cell
Cell: a = 13.523 Å, b = 3.189 Å, c = 5.958 Å, β = 115.93 °
K ×4 at 0.1301 0.5000 0.1294
Co ×4 at 0.3949 0.5000 0.3952
O ×4 at 0.0003 0.0000 0.2685
O ×4 at 0.1830 0.5000 0.6830
Volume 57.8 Å³ per formula unit, formation energy −1.389 eV/atom